## Crystal structure (computed, from a machine-learned potential, ±0.03 eV/atom)

### MoWSe4
Space group P3m1 (No. 156), 12 atoms in the conventional cell
Cell: a = 3.276 Å, c = 34.858 Å
Mo ×1 at 0.0000 0.0000 0.0975; neighbours 6 Se at 2.52 Å
Mo ×1 at 0.0000 0.0000 0.4684; neighbours 6 Se at 2.52 Å
W ×1 at 0.3333 0.6667 0.2830; neighbours 6 Se at 2.52 Å
W ×1 at 0.3333 0.6667 0.6540; neighbours 6 Se at 2.52 Å
Se ×1 at 0.0000 0.0000 0.3310; neighbours 3 W at 2.52 Å
Se ×1 at 0.0000 0.0000 0.7019; neighbours 3 W at 2.52 Å
Se ×1 at 0.3333 0.6667 0.0497; neighbours 3 Mo at 2.52 Å
Se ×1 at 0.3333 0.6667 0.4207; neighbours 3 Mo at 2.52 Å
Se ×1 at 0.3333 0.6667 0.1453; neighbours 3 Mo at 2.52 Å
Se ×1 at 0.3333 0.6667 0.5162; neighbours 3 Mo at 2.52 Å
Se ×1 at 0.0000 0.0000 0.2351; neighbours 3 W at 2.52 Å
Se ×1 at 0.0000 0.0000 0.6060; neighbours 3 W at 2.53 Å
Volume 162.0 Å³ per formula unit, formation energy -0.679 eV/atom

## Crystal structures (±0.7 kcal/mol per atom)

### Na3TbTi2Nb2O12
Space group P1 (No. 1), 20 atoms in the conventional cell
Cell: a = 5.383 Å, b = 5.490 Å, c = 7.672 Å, α = 90.02 °, β = 90.06 °, γ = 90.01 °
Na ×1; neighbours 9 O at 2.28–2.97 Å
Na ×1; neighbours 10 O at 2.33–3.04 Å
Na ×1; neighbours 9 O at 2.39–3.04 Å
Tb ×1; neighbours 10 O at 2.30–3.23 Å
Ti ×1; neighbours 6 O at 1.84–2.08 Å
Ti ×1; neighbours 6 O at 1.81–2.15 Å
Nb ×1; neighbours 6 O at 1.88–2.09 Å
Nb ×1; neighbours 6 O at 1.84–2.16 Å
O ×1; neighbours 1 Ti at 1.87 Å, 1 Nb at 2.07 Å, 2 Na at 2.33–2.90 Å, 1 Tb at 2.46 Å
O ×1; neighbours 1 Ti at 1.81 Å, 1 Nb at 2.07 Å, 3 Na at 2.31–2.84 Å
O ×1; neighbours 1 Ti at 1.89 Å, 1 Nb at 2.07 Å, 1 Tb at 2.38 Å, 2 Na at 2.59–2.76 Å
O ×1; neighbours 1 Ti at 1.84 Å, 1 Nb at 2.16 Å, 2 Na at 2.40–2.82 Å, 1 Tb at 2.45 Å
O ×1; neighbours 1 Nb at 1.92 Å, 1 Ti at 2.08 Å, 1 Tb at 2.38 Å, 2 Na at 2.60–2.74 Å
O ×1; neighbours 1 Nb at 1.90 Å, 1 Ti at 2.15 Å, 2 Na at 2.39–2.81 Å, 1 Tb at 2.44 Å
O ×1; neighbours 1 Nb at 1.91 Å, 1 Ti at 2.06 Å, 2 Na at 2.34–2.89 Å, 1 Tb at 2.45 Å
O ×1; neighbours 1 Nb at 1.84 Å, 1 Ti at 2.08 Å, 3 Na at 2.31–2.81 Å
O ×1; neighbours 1 Nb at 1.88 Å, 1 Ti at 2.00 Å, 4 Na at 2.35–3.04 Å
O ×1; neighbours 1 Nb at 1.91 Å, 1 Ti at 1.98 Å, 3 Na at 2.28–2.78 Å
O ×1; neighbours 1 Ti at 1.91 Å, 1 Nb at 2.09 Å, 2 Tb at 2.30–3.17 Å, 1 Na at 2.40 Å
O ×1; neighbours 1 Ti at 1.93 Å, 1 Nb at 2.06 Å, 2 Tb at 2.33–3.23 Å, 2 Na at 2.40–3.04 Å
Volume 226.7 Å³ per formula unit, formation energy -1393 kcal/mol

### VP2O6
Space group P-1 (No. 2), 9 atoms in the conventional cell
Cell: a = 4.851 Å, b = 5.008 Å, c = 5.603 Å, α = 93.08 °, β = 111.90 °, γ = 116.56 °
V ×1; neighbours 6 O at 1.82–1.95 Å
P ×2; neighbours 3 O at 1.51–1.54 Å, 1 P at 2.18 Å
O ×2; neighbours 1 P at 1.54 Å, 1 V at 1.82 Å
O ×2; neighbours 1 P at 1.51 Å, 1 V at 1.95 Å
O ×2; neighbours 1 P at 1.51 Å, 1 V at 1.95 Å
Volume 108.9 Å³ per formula unit, formation energy -478 kcal/mol